Crystal structure (calculated, from a machine-learned potential, ±3 kJ/mol per atom)

CuF
Space group F-43m (No. 216), 8 atoms in the conventional cell
Cell: a = 4.823 Å
Cu ×4 at 0.2500 0.7500 0.7500
F ×4 at 0.5000 0.5000 0.5000
Volume 28.0 Å³ per formula unit, formation energy -202 kJ/mol
Same arrangement of atoms: CdTe, SiC, BAs, CuI


Crystal structures

MgFe6O10F2
Space group Cm (No. 8), 38 atoms in the conventional cell
Cell: a = 7.919 Å, b = 6.171 Å, c = 8.660 Å, β = 90.47 °
Mg ×2 at 0.3068 0.0000 0.0011
Fe ×2 at 0.9594 0.0000 0.0102
Fe ×2 at 0.0103 0.0000 0.3353
Fe ×2 at 0.0037 0.0000 0.6593
Fe ×2 at 0.5820 0.0000 0.1882
Fe ×2 at 0.5874 0.0000 0.8141
Fe ×2 at 0.4169 0.0000 0.5021
O ×2 at 0.8096 0.0000 0.1724
O ×2 at 0.8241 0.0000 0.8395
O ×4 at 0.5028 0.1926 0.9964
O ×4 at 0.4921 0.1950 0.3359
O ×4 at 0.4984 0.1949 0.6658
O ×2 at 0.1350 0.0000 0.1494
O ×2 at 0.1788 0.0000 0.4983
F ×2 at 0.8326 0.0000 0.4983
F ×2 at 0.1725 0.0000 0.8284
Volume 211.6 Å³ per formula unit, formation energy -3128 kJ/mol

LiBi3P6O20
Space group Aea2 (No. 41), 120 atoms in the conventional cell
Cell: a = 13.222 Å, b = 14.408 Å, c = 10.542 Å
Li ×4 at 0.0000 0.5000 0.5849
Bi ×4 at 0.0000 0.5000 0.8891
Bi ×8 at 0.7786 0.7172 0.0418
P ×8 at 0.7042 0.3708 0.7679
P ×8 at 0.2015 0.4469 0.7592
P ×8 at 0.9556 0.3125 0.0985
O ×8 at 0.7760 0.3320 0.6706
O ×8 at 0.7501 0.6441 0.7238
O ×8 at 0.5917 0.3430 0.7340
O ×8 at 0.8833 0.5201 0.6752
O ×8 at 0.7056 0.4800 0.7508
O ×8 at 0.7788 0.8475 0.9029
O ×8 at 0.1657 0.4436 0.8974
O ×8 at 0.4496 0.0978 0.0208
O ×8 at 0.3888 0.2625 0.0441
O ×8 at 0.9396 0.7198 0.1251
Volume 502.1 Å³ per formula unit, formation energy -6216 kJ/mol

Na14In3Ta5Si12O48
Space group P1 (No. 1), 246 atoms in the conventional cell
Cell: a = 9.008 Å, b = 15.617 Å, c = 21.869 Å, α = 90.36 °, β = 90.11 °, γ = 90.01 °
Na: neighbours 6 to 8 O at 2.26–3.04 Å
Ta: neighbours 6 O at 1.91–2.05 Å
In: neighbours 6 O at 2.04–2.24 Å
Si: neighbours 4 O at 1.57–1.68 Å
O: neighbours 1 Si at 1.57–1.68 Å, 0 to 1 Ta at 1.91–2.05 Å, 1 to 3 Na at 2.26–3.04 Å, 0 to 1 In at 2.04–2.24 Å
Volume 1025.5 Å³ per formula unit, formation energy -22157 kJ/mol

Zn3Pb3SbAs2O14
Space group C2 (No. 5), 46 atoms in the conventional cell
Cell: a = 14.642 Å, b = 8.601 Å, c = 5.191 Å, β = 92.01 °
Zn ×4 at 0.1263 0.8807 0.5084
Zn ×2 at 0.5000 0.7331 0.5000
Sb ×2 at 0.5000 0.4972 0.0000
As ×4 at 0.6529 0.0003 0.5519
Pb ×4 at 0.3104 0.7062 0.9953
Pb ×2 at 0.5000 0.1166 0.0000
O ×4 at 0.5678 0.6436 0.2271
O ×4 at 0.8931 0.0234 0.2158
O ×4 at 0.5486 0.3241 0.2144
O ×4 at 0.2398 0.9548 0.3529
O ×4 at 0.4158 0.8735 0.2951
O ×4 at 0.3729 0.1729 0.3118
O ×4 at 0.6360 0.9971 0.2300
Volume 326.7 Å³ per formula unit, formation energy -3377 kJ/mol

Li2BiB2O6
Space group P-1 (No. 2), 44 atoms in the conventional cell
Cell: a = 6.146 Å, b = 8.464 Å, c = 10.273 Å, α = 112.93 °, β = 90.87 °, γ = 90.29 °
Li ×2 at 0.2233 0.5977 0.0125
Li ×2 at 0.7301 0.8911 0.4841
Li ×2 at 0.7484 0.7753 0.9539
Li ×2 at 0.2372 0.7320 0.5584
Bi ×2 at 0.4426 0.5253 0.7211
Bi ×2 at 0.0478 0.0085 0.2103
B ×2 at 0.3628 0.7640 0.3076
B ×2 at 0.8576 0.7174 0.1938
B ×2 at 0.7964 0.6433 0.5764
B ×2 at 0.3312 0.8377 0.9023
O ×2 at 0.8142 0.5565 0.1920
O ×2 at 0.3577 0.6169 0.1863
O ×2 at 0.4617 0.7358 0.4207
O ×2 at 0.9564 0.7231 0.0752
O ×2 at 0.8212 0.8713 0.3018
O ×2 at 0.7257 0.4985 0.4647
O ×2 at 0.4471 0.7169 0.9378
O ×2 at 0.2867 0.9208 0.3274
O ×2 at 0.7279 0.6585 0.7103
O ×2 at 0.2906 0.7755 0.7573
O ×2 at 0.9233 0.7665 0.5629
O ×2 at 0.2482 0.9844 0.9931
Volume 123.0 Å³ per formula unit, formation energy -2257 kJ/mol

Li11Mn13O32
Space group C2/m (No. 12), 112 atoms in the conventional cell
Cell: a = 11.485 Å, b = 11.386 Å, c = 9.861 Å, β = 124.90 °
Li ×4 at 0.5705 0.0000 0.8836
Li ×4 at 0.0677 0.0000 0.8778
Li ×8 at 0.5695 0.7480 0.3785
Li ×4 at 0.5000 0.2521 0.0000
Li ×2 at 0.0000 0.0000 0.5000
Mn ×4 at 0.2481 0.0000 0.5030
Mn ×8 at 0.2485 0.8724 0.2473
Mn ×2 at 0.5000 0.0000 0.5000
Mn ×8 at 0.7492 0.8756 0.2477
Mn ×4 at 0.7500 0.2500 0.0000
O ×4 at 0.1462 0.0000 0.2642
O ×8 at 0.3721 0.8887 0.4889
O ×4 at 0.3724 0.0000 0.2666
O ×8 at 0.8540 0.8677 0.9779
O ×8 at 0.3548 0.2530 0.7489
O ×4 at 0.6412 0.0000 0.2596
O ×8 at 0.8544 0.8854 0.4821
O ×8 at 0.6414 0.1365 0.0184
O ×4 at 0.8570 0.0000 0.2519
O ×8 at 0.3583 0.7489 0.2382
Volume 528.8 Å³ per formula unit, formation energy -10989 kJ/mol